Crystal structures (computed, ±0.7 kcal/mol per atom)

LiCo3Si2O8
Space group P1 (No. 1), 42 atoms in the conventional cell
Cell: a = 4.971 Å, b = 8.666 Å, c = 13.268 Å, α = 73.17 °, β = 79.54 °, γ = 89.94 °
Li ×1 at 0.4171 0.0264 0.3973; neighbours 4 O at 1.85–2.16 Å
Li ×1 at 0.5075 0.6882 0.1668; neighbours 3 O at 1.87–2.01 Å
Li ×1 at 0.7000 0.0161 0.6367; neighbours 4 O at 2.00–2.17 Å
Co ×1 at 0.2620 0.2742 0.5120; neighbours 4 O at 1.98–2.01 Å
Co ×1 at 0.2908 0.4716 0.6618; neighbours 4 O at 1.93–1.95 Å
Co ×1 at 0.2141 0.7349 0.8181; neighbours 4 O at 1.89–1.96 Å
Co ×1 at 0.8921 0.2512 0.1532; neighbours 4 O at 1.80–1.98 Å
Co ×1 at 0.9654 0.9856 0.9986; neighbours 4 O at 1.81–1.96 Å
Co ×1 at 0.7070 0.2652 0.7944; neighbours 4 O at 1.93–2.01 Å
Co ×1 at 0.6083 0.5265 0.9576; neighbours 4 O at 1.94–2.00 Å
Co ×1 at 0.8897 0.8225 0.4725; neighbours 4 O at 1.82–1.88 Å
Co ×1 at 0.9585 0.5568 0.3174; neighbours 4 O at 1.93–2.02 Å
Si ×1 at 0.0345 0.6209 0.0682; neighbours 4 O at 1.59–1.66 Å
Si ×1 at 0.4571 0.1715 0.0357; neighbours 4 O at 1.62–1.66 Å
Si ×1 at 0.1839 0.1029 0.7433; neighbours 4 O at 1.59–1.67 Å
Si ×1 at 0.4166 0.6552 0.4123; neighbours 4 O at 1.60–1.66 Å
Si ×1 at 0.8417 0.1844 0.4007; neighbours 4 O at 1.61–1.64 Å
Si ×1 at 0.7591 0.6370 0.7180; neighbours 4 O at 1.62 Å
O ×1 at 0.0232 0.3384 0.4013; neighbours 1 Si at 1.61 Å, 2 Co at 1.96–2.01 Å
O ×1 at 0.0404 0.0323 0.4148; neighbours 1 Si at 1.63 Å, 1 Li at 1.85 Å, 1 Co at 1.86 Å
O ×1 at 0.1006 0.6993 0.3953; neighbours 1 Si at 1.66 Å, 2 Co at 1.88–2.02 Å
O ×1 at 0.1612 0.5976 0.1733; neighbours 1 Si at 1.59 Å, 1 Li at 1.87 Å, 1 Co at 1.93 Å
O ×1 at 0.0123 0.1536 0.6468; neighbours 1 Si at 1.62 Å, 1 Co at 1.99 Å, 1 Li at 2.00 Å
O ×1 at 0.3147 0.0208 0.0125; neighbours 1 Si at 1.62 Å, 1 Co at 1.81 Å
O ×1 at 0.2581 0.2343 0.1246; neighbours 1 Si at 1.62 Å, 1 Co at 1.80 Å
O ×1 at 0.4016 0.4909 0.5111; neighbours 1 Si at 1.62 Å, 2 Co at 1.93–2.00 Å
O ×1 at 0.5408 0.8084 0.4410; neighbours 1 Si at 1.63 Å, 1 Co at 1.87 Å, 1 Li at 1.94 Å
O ×1 at 0.5896 0.6287 0.3049; neighbours 1 Si at 1.60 Å, 1 Li at 1.87 Å, 1 Co at 1.96 Å
O ×1 at 0.3996 0.2537 0.7262; neighbours 1 Si at 1.63 Å, 2 Co at 1.93–1.95 Å
O ×1 at 0.2776 0.6452 0.9652; neighbours 1 Si at 1.61 Å, 2 Co at 1.94–1.96 Å
O ×1 at 0.3615 0.9482 0.7489; neighbours 1 Si at 1.59 Å, 1 Co at 1.89 Å, 1 Li at 2.00 Å
O ×1 at 0.4303 0.6076 0.7354; neighbours 1 Si at 1.62 Å, 2 Co at 1.93–1.96 Å
O ×1 at 0.5706 0.1348 0.4939; neighbours 1 Si at 1.62 Å, 1 Co at 1.98 Å, 2 Li at 2.04–2.09 Å
O ×1 at 0.7408 0.1097 0.0815; neighbours 1 Si at 1.66 Å, 2 Co at 1.96–1.98 Å
O ×1 at 0.7199 0.2062 0.2907; neighbours 1 Si at 1.64 Å, 1 Co at 1.80 Å, 1 Li at 2.16 Å
O ×1 at 0.8346 0.7745 0.0493; neighbours 1 Si at 1.65 Å, 1 Co at 1.83 Å, 1 Li at 2.01 Å
O ×1 at 0.8236 0.4682 0.0759; neighbours 1 Si at 1.66 Å, 2 Co at 1.93–2.00 Å
O ×1 at 0.5517 0.3199 0.9280; neighbours 1 Si at 1.62 Å, 2 Co at 1.97–1.99 Å
O ×1 at 0.8641 0.7938 0.6152; neighbours 1 Si at 1.63 Å, 1 Co at 1.82 Å, 1 Li at 2.17 Å
O ×1 at 0.8321 0.6702 0.8246; neighbours 1 Si at 1.62 Å, 2 Co at 1.96–1.98 Å
O ×1 at 0.8942 0.4741 0.7005; neighbours 1 Si at 1.62 Å, 2 Co at 1.95–1.99 Å
O ×1 at 0.9489 0.0881 0.8532; neighbours 1 Si at 1.67 Å, 2 Co at 1.89–2.01 Å
Volume 179.1 Å³ per formula unit, formation energy -688 kcal/mol

Li2CoSiO4
Space group P3_121 (No. 152), 24 atoms in the conventional cell
Cell: a = 4.945 Å, c = 11.378 Å
Li ×6 at 0.3248 0.8780 0.5859; neighbours 4 O at 1.90–2.03 Å
Co ×3 at 0.0000 0.4616 0.1667; neighbours 4 O at 1.98–2.02 Å
Si ×3 at 0.0000 0.1876 0.6667; neighbours 4 O at 1.63 Å
O ×6 at 0.1521 0.8586 0.9629; neighbours 1 Si at 1.63 Å, 2 Li at 1.93–2.03 Å, 1 Co at 1.98 Å
O ×6 at 0.1095 0.4319 0.5567; neighbours 1 Si at 1.63 Å, 2 Li at 1.90–1.94 Å, 1 Co at 2.02 Å
Volume 80.3 Å³ per formula unit, formation energy -444 kcal/mol
Same arrangement of atoms: Li2CuSiO4, Li2CrSiO4

LiCoSiO4
Space group Pna2_1 (No. 33), 28 atoms in the conventional cell
Cell: a = 10.823 Å, b = 4.912 Å, c = 5.990 Å
Li ×4 at 0.9232 0.3439 0.5020; neighbours 4 O at 1.91–1.97 Å
Co ×4 at 0.3357 0.6569 0.2473; neighbours 4 O at 1.85 Å
Si ×4 at 0.6708 0.3471 0.2502; neighbours 4 O at 1.63 Å
O ×4 at 0.6040 0.2334 0.0239; neighbours 1 Si at 1.63 Å, 1 Co at 1.86 Å, 1 Li at 1.94 Å
O ×4 at 0.1815 0.8231 0.2329; neighbours 1 Si at 1.63 Å, 1 Co at 1.86 Å, 1 Li at 1.97 Å
O ×4 at 0.3092 0.2833 0.2695; neighbours 1 Si at 1.63 Å, 1 Co at 1.86 Å, 1 Li at 1.96 Å
O ×4 at 0.0908 0.2277 0.4740; neighbours 1 Si at 1.64 Å, 1 Co at 1.85 Å, 1 Li at 1.91 Å
Volume 79.6 Å³ per formula unit, formation energy -358 kcal/mol

Li2CoSiO4
Space group Pna2_1 (No. 33), 32 atoms in the conventional cell
Cell: a = 10.695 Å, b = 4.940 Å, c = 6.215 Å
Li ×4 at 0.5924 0.7011 0.8677; neighbours 4 O at 1.90–2.01 Å
Li ×4 at 0.6706 0.1940 0.1152; neighbours 4 O at 1.96–2.01 Å
Co ×4 at 0.9131 0.1955 0.8610; neighbours 4 O at 1.95–2.01 Å
Si ×4 at 0.6641 0.1875 0.6149; neighbours 4 O at 1.63 Å
O ×4 at 0.5952 0.2969 0.8327; neighbours 1 Si at 1.63 Å, 1 Co at 1.96 Å, 2 Li at 2.00 Å
O ×4 at 0.5920 0.2912 0.3982; neighbours 1 Si at 1.63 Å, 2 Li at 1.98–2.01 Å, 1 Co at 2.01 Å
O ×4 at 0.6623 0.8570 0.6152; neighbours 1 Si at 1.63 Å, 2 Li at 1.90–1.96 Å, 1 Co at 1.95 Å
O ×4 at 0.6916 0.7969 0.1147; neighbours 1 Si at 1.64 Å, 2 Li at 1.93–1.97 Å, 1 Co at 1.96 Å
Volume 82.1 Å³ per formula unit, formation energy -457 kcal/mol

LiCoSiO4
Space group Pna2_1 (No. 33), 28 atoms in the conventional cell
Cell: a = 10.165 Å, b = 4.965 Å, c = 6.523 Å
Li ×4 at 0.6595 0.1824 0.7870; neighbours 4 O at 1.95–1.99 Å
Co ×4 at 0.6606 0.1814 0.2854; neighbours 4 O at 1.85 Å
Si ×4 at 0.5907 0.6820 0.5376; neighbours 4 O at 1.62 Å
O ×4 at 0.5643 0.2427 0.0497; neighbours 1 Si at 1.62 Å, 1 Co at 1.85 Å, 1 Li at 1.99 Å
O ×4 at 0.6146 0.3575 0.5249; neighbours 1 Si at 1.63 Å, 1 Co at 1.85 Å, 1 Li at 1.97 Å
O ×4 at 0.6576 0.8142 0.3343; neighbours 1 Si at 1.63 Å, 1 Co at 1.85 Å, 1 Li at 1.99 Å
O ×4 at 0.6671 0.7948 0.7394; neighbours 1 Si at 1.63 Å, 1 Co at 1.86 Å, 1 Li at 1.95 Å
Volume 82.3 Å³ per formula unit, formation energy -361 kcal/mol

LiCoSi2O6
Space group P-1 (No. 2), 20 atoms in the conventional cell
Cell: a = 5.288 Å, b = 6.359 Å, c = 6.501 Å, α = 83.16 °, β = 74.94 °, γ = 75.65 °
Li ×2 at 0.2295 0.7468 0.2642; neighbours 6 O at 2.00–2.46 Å
Co ×2 at 0.7455 0.8986 0.0995; neighbours 6 O at 1.83–2.14 Å
Si ×2 at 0.7356 0.3821 0.2037; neighbours 4 O at 1.61–1.63 Å
Si ×2 at 0.2328 0.2058 0.3859; neighbours 4 O at 1.59–1.63 Å
O ×2 at 0.8414 0.1973 0.0290; neighbours 1 Si at 1.63 Å, 1 Li at 2.01 Å, 2 Co at 2.06–2.09 Å
O ×2 at 0.6936 0.6257 0.0958; neighbours 1 Si at 1.61 Å, 1 Co at 1.83 Å, 1 Li at 2.38 Å
O ×2 at 0.3511 0.0263 0.2054; neighbours 1 Si at 1.63 Å, 1 Li at 2.00 Å, 2 Co at 2.01–2.14 Å
O ×2 at 0.9422 0.3508 0.3558; neighbours 2 Si at 1.62 Å, 1 Li at 2.46 Å
O ×2 at 0.8296 0.8893 0.3728; neighbours 1 Si at 1.59 Å, 1 Co at 1.93 Å, 1 Li at 2.05 Å
O ×2 at 0.4383 0.3678 0.3473; neighbours 2 Si at 1.62 Å, 1 Li at 2.45 Å
Volume 102.1 Å³ per formula unit, formation energy -587 kcal/mol

LiCoSiO4
Space group Pna2_1 (No. 33), 28 atoms in the conventional cell
Cell: a = 11.056 Å, b = 5.132 Å, c = 5.891 Å
Li ×4 at 0.1699 0.6927 0.4830; neighbours 4 O at 1.90–2.09 Å
Co ×4 at 0.4194 0.8172 0.2576; neighbours 4 O at 1.84–1.86 Å
Si ×4 at 0.0805 0.1843 0.2508; neighbours 4 O at 1.63 Å
O ×4 at 0.1613 0.2479 0.0247; neighbours 1 Si at 1.64 Å, 1 Co at 1.84 Å, 1 Li at 1.90 Å
O ×4 at 0.0626 0.8706 0.2731; neighbours 1 Si at 1.63 Å, 1 Co at 1.86 Å, 1 Li at 1.94 Å
O ×4 at 0.4496 0.1727 0.2318; neighbours 1 Si at 1.63 Å, 1 Co at 1.86 Å, 1 Li at 1.98 Å
O ×4 at 0.1518 0.2875 0.4755; neighbours 1 Si at 1.63 Å, 1 Co at 1.85 Å, 1 Li at 2.09 Å
Volume 83.6 Å³ per formula unit, formation energy -357 kcal/mol

Li4Co2Si3O10
Space group C2/c (No. 15), 76 atoms in the conventional cell
Cell: a = 9.090 Å, b = 5.333 Å, c = 16.825 Å, β = 98.71 °
Li ×8 at 0.2442 0.0718 0.9486; neighbours 4 O at 1.90–2.00 Å
Li ×8 at 0.3114 0.8823 0.7751; neighbours 5 O at 1.96–2.40 Å
Co ×8 at 0.8968 0.0829 0.9150; neighbours 5 O at 1.99–2.23 Å
Si ×8 at 0.4356 0.0947 0.5978; neighbours 4 O at 1.61–1.66 Å
Si ×4 at 0.5000 0.3785 0.7500; neighbours 4 O at 1.60–1.64 Å
O ×8 at 0.1204 0.0337 0.7101; neighbours 1 Si at 1.60 Å, 2 Li at 1.96–2.07 Å, 1 Co at 2.10 Å
O ×8 at 0.2956 0.9206 0.5643; neighbours 1 Si at 1.61 Å, 2 Li at 1.90–1.93 Å, 1 Co at 2.03 Å
O ×8 at 0.4044 0.9545 0.8924; neighbours 1 Si at 1.62 Å, 2 Li at 1.95–2.06 Å, 1 Co at 2.02 Å
O ×8 at 0.4025 0.1819 0.6880; neighbours 2 Si at 1.64–1.66 Å, 2 Li at 2.38–2.40 Å
O ×8 at 0.5668 0.3545 0.9527; neighbours 1 Si at 1.62 Å, 2 Co at 1.99–2.23 Å, 1 Li at 2.00 Å
Volume 201.6 Å³ per formula unit, formation energy -1123 kcal/mol

Crystal structures (±3 kJ/mol per atom)

LiCoSi2O6
Space group Cc (No. 9), 40 atoms in the conventional cell
Cell: a = 7.195 Å, b = 7.195 Å, c = 10.243 Å, β = 109.30 °
Li ×4 at 0.0036 0.1072 0.3322
Co ×4 at 0.3502 0.3688 0.5059
Si ×4 at 0.0819 0.3190 0.8327
Si ×4 at 0.7388 0.5622 0.6621
O ×4 at 0.9511 0.1523 0.8624
O ×4 at 0.7056 0.3434 0.0125
O ×4 at 0.0636 0.0774 0.1624
O ×4 at 0.1915 0.4301 0.9726
O ×4 at 0.7511 0.7319 0.7737
O ×4 at 0.9490 0.4584 0.7145
Volume 125.1 Å³ per formula unit, formation energy -2419 kJ/mol

Li3Co2Si2O8
Space group Pc (No. 7), 30 atoms in the conventional cell
Cell: a = 6.397 Å, b = 5.006 Å, c = 10.382 Å, β = 90.18 °
Li ×2 at 0.8850 0.9315 0.8417
Li ×2 at 0.3759 0.4361 0.6652
Li ×2 at 0.6236 0.0403 0.5764
Co ×2 at 0.3725 0.9261 0.8375
Co ×2 at 0.8890 0.4341 0.6644
Si ×2 at 0.6348 0.4309 0.9082
Si ×2 at 0.1331 0.9355 0.5859
O ×2 at 0.1265 0.9990 0.9359
O ×2 at 0.6312 0.1056 0.9077
O ×2 at 0.8407 0.5414 0.8312
O ×2 at 0.4314 0.5469 0.8374
O ×2 at 0.9211 0.0599 0.6568
O ×2 at 0.3454 0.0477 0.6549
O ×2 at 0.1239 0.6145 0.6161
O ×2 at 0.6503 0.4611 0.5588
Volume 166.2 Å³ per formula unit, formation energy -3400 kJ/mol

Li2Co3Si2O8
Space group P1 (No. 1), 45 atoms in the conventional cell
Cell: a = 4.911 Å, b = 8.709 Å, c = 13.118 Å, α = 108.36 °, β = 100.00 °, γ = 90.74 °
Li ×1 at 0.4652 0.3372 0.7689
Li ×1 at 0.3827 0.6251 0.6906
Li ×1 at 0.2694 0.5309 0.4750
Li ×1 at 0.4820 0.0986 0.8572
Li ×1 at 0.7225 0.3405 0.3566
Li ×1 at 0.6062 0.2128 0.0902
Co ×1 at 0.0063 0.0129 0.9946
Co ×1 at 0.2694 0.2064 0.4905
Co ×1 at 0.2108 0.4527 0.1854
Co ×1 at 0.2887 0.8599 0.3436
Co ×1 at 0.9184 0.6040 0.8357
Co ×1 at 0.6074 0.5333 0.0375
Co ×1 at 0.6860 0.9236 0.1898
Co ×1 at 0.9313 0.1255 0.6882
Co ×1 at 0.8553 0.7121 0.5405
Si ×1 at 0.0282 0.3227 0.9341
Si ×1 at 0.4865 0.8060 0.9371
Si ×1 at 0.1884 0.1475 0.2486
Si ×1 at 0.3858 0.9315 0.6022
Si ×1 at 0.8216 0.4057 0.5937
Si ×1 at 0.7684 0.6389 0.2871
O ×1 at 0.0414 0.5434 0.5905
O ×1 at 0.0091 0.2518 0.5955
O ×1 at 0.1717 0.2480 0.8288
O ×1 at 0.0701 0.9163 0.6224
O ×1 at 0.3798 0.9888 0.9648
O ×1 at 0.0494 0.2236 0.3546
O ×1 at 0.2994 0.6640 0.8381
O ×1 at 0.3910 0.9913 0.4957
O ×1 at 0.3893 0.2743 0.2222
O ×1 at 0.4915 0.7491 0.5795
O ×1 at 0.5579 0.0747 0.7080
O ×1 at 0.3853 0.0050 0.2651
O ×1 at 0.2873 0.3972 0.0363
O ×1 at 0.4350 0.6485 0.2819
O ×1 at 0.7847 0.8170 0.8999
O ×1 at 0.5659 0.3645 0.4891
O ×1 at 0.6787 0.4629 0.7017
O ×1 at 0.8192 0.4620 0.9181
O ×1 at 0.8321 0.1966 0.9620
O ×1 at 0.5322 0.7563 0.0494
O ×1 at 0.9141 0.5892 0.3909
O ×1 at 0.8172 0.4992 0.1747
O ×1 at 0.8888 0.8146 0.2889
O ×1 at 0.9258 0.0716 0.1457
Volume 174.3 Å³ per formula unit, formation energy -3271 kJ/mol

Li2CoSiO4
Space group Pnma (No. 62), 32 atoms in the conventional cell
Cell: a = 10.720 Å, b = 6.128 Å, c = 4.928 Å
Li ×8 at 0.9142 0.5016 0.8155
Co ×4 at 0.1686 0.2500 0.6816
Si ×4 at 0.3365 0.2500 0.1754
O ×8 at 0.4077 0.4682 0.2853
O ×4 at 0.3372 0.2500 0.8442
O ×4 at 0.6911 0.2500 0.2208
Volume 80.9 Å³ per formula unit, formation energy -1916 kJ/mol

Li2Co2Si3O9
Space group Pnma (No. 62), 64 atoms in the conventional cell
Cell: a = 12.158 Å, b = 9.506 Å, c = 6.076 Å
Li ×8 at 0.4170 0.5572 0.6515
Co ×8 at 0.3319 0.5044 0.2070
Si ×4 at 0.4611 0.7500 0.0389
Si ×4 at 0.4194 0.2500 0.5282
Si ×4 at 0.2870 0.2500 0.9346
O ×4 at 0.4723 0.7500 0.3086
O ×8 at 0.4274 0.1010 0.4073
O ×8 at 0.4007 0.6078 0.9642
O ×4 at 0.4094 0.2500 0.0377
O ×8 at 0.2734 0.6041 0.5009
O ×4 at 0.3038 0.2500 0.6689
Volume 175.6 Å³ per formula unit, formation energy -3859 kJ/mol

Li3Co2Si3O10
Space group P1 (No. 1), 36 atoms in the conventional cell
Cell: a = 5.248 Å, b = 5.282 Å, c = 16.883 Å, α = 85.09 °, β = 89.71 °, γ = 60.93 °
Li ×1 at 0.1906 0.4986 0.9476
Li ×1 at 0.1691 0.3830 0.2446
Li ×1 at 0.3072 0.5060 0.4505
Li ×1 at 0.6595 0.4995 0.5555
Li ×1 at 0.8486 0.5956 0.7496
Li ×1 at 0.8408 0.5041 0.0525
Co ×1 at 0.9811 0.1838 0.4175
Co ×1 at 0.1987 0.7994 0.0933
Co ×1 at 0.8404 0.1793 0.9206
Co ×1 at 0.9985 0.8081 0.5959
Si ×1 at 0.1458 0.0032 0.7528
Si ×1 at 0.3065 0.1553 0.5942
Si ×1 at 0.5397 0.1481 0.0935
Si ×1 at 0.4996 0.8481 0.8977
Si ×1 at 0.6535 0.8485 0.4006
Si ×1 at 0.8481 0.0027 0.2499
O ×1 at 0.0480 0.8001 0.7131
O ×1 at 0.1031 0.7614 0.2037
O ×1 at 0.3304 0.4399 0.5625
O ×1 at 0.2360 0.4277 0.0604
O ×1 at 0.1840 0.2176 0.6841
O ×1 at 0.0406 0.1453 0.5456
O ×1 at 0.2182 0.8550 0.9408
O ×1 at 0.3509 0.1459 0.4126
O ×1 at 0.5110 0.1452 0.9100
O ×1 at 0.5701 0.2091 0.1869
O ×1 at 0.4660 0.8195 0.8027
O ×1 at 0.5427 0.8459 0.0879
O ×1 at 0.6047 0.8504 0.5941
O ×1 at 0.8191 0.1448 0.0479
O ×1 at 0.9238 0.8597 0.4440
O ×1 at 0.7175 0.8321 0.3075
O ×1 at 0.7954 0.5639 0.9336
O ×1 at 0.6465 0.5543 0.4339
O ×1 at 0.9220 0.2264 0.8114
O ×1 at 0.9423 0.1924 0.3010
Volume 203.6 Å³ per formula unit, formation energy -4296 kJ/mol